# Crystal structures (calculated, machine-learned potential, ±1.2 kcal/mol per atom)

### Ho3Co11B4
Space group P6/mmm (No. 191), 18 atoms in the conventional cell
Cell: a = 5.016 Å, c = 9.739 Å
Ho ×1 at 0.0000 0.0000 0.0000; neighbours 18 Co at 2.90–3.19 Å, 2 Ho at 3.33 Å
Ho ×2 at 0.0000 0.0000 0.6580; neighbours 12 Co at 2.86–2.94 Å, 6 B at 2.90 Å, 2 Ho at 3.08–3.33 Å
Co ×2 at 0.6667 0.3333 0.0000; neighbours 9 Co at 2.44–2.90 Å, 3 Ho at 2.90 Å
Co ×3 at 0.5000 0.5000 0.5000; neighbours 4 B at 2.06 Å, 6 Co at 2.51–2.90 Å, 4 Ho at 2.94 Å
Co ×6 at 0.5000 0.5000 0.7981; neighbours 2 B at 2.04 Å, 7 Co at 2.44–2.90 Å, 4 Ho at 2.86–3.19 Å
B ×4 at 0.6667 0.3333 0.6501; neighbours 6 Co at 2.04 Å, 3 Ho at 2.90 Å
Volume 212.2 Å³ per formula unit, formation energy -143 kcal/mol

### HoCo12B6
Space group R-3m (No. 166), 57 atoms in the conventional cell
Cell: a = 9.367 Å, c = 7.376 Å
Ho ×3 at 0.6667 0.3333 0.3333; neighbours 6 B at 3.01 Å, 18 Co at 3.06–3.22 Å
Co ×18 at 0.3678 0.3678 0.5000; neighbours 4 B at 2.01–2.03 Å, 9 Co at 2.46–3.45 Å, 2 Ho at 3.22 Å
Co ×18 at 0.1793 0.0897 0.6347; neighbours 3 B at 2.10 Å, 9 Co at 2.46–2.54 Å, 1 Ho at 3.06 Å
B ×18 at 0.2987 0.1494 0.3816; neighbours 7 Co at 2.01–2.12 Å, 1 Ho at 3.01 Å
Volume 186.8 Å³ per formula unit, formation energy -127 kcal/mol

### HoCo3B2
Space group P6/mmm (No. 191), 6 atoms in the conventional cell
Cell: a = 4.991 Å, c = 3.004 Å
Ho ×1 at 0.0000 0.0000 0.0000; neighbours 6 B at 2.88 Å, 12 Co at 2.91 Å, 2 Ho at 3.00 Å
Co ×3 at 0.5000 0.0000 0.5000; neighbours 4 B at 2.08 Å, 6 Co at 2.50–3.00 Å, 4 Ho at 2.91 Å
B ×2 at 0.6667 0.3333 0.0000; neighbours 6 Co at 2.08 Å, 3 Ho at 2.88 Å
Volume 64.8 Å³ per formula unit, formation energy -65 kcal/mol

### HoCo4B
Space group P6/mmm (No. 191), 12 atoms in the conventional cell
Cell: a = 4.996 Å, c = 6.813 Å
Ho ×1 at 0.0000 0.0000 0.5000; neighbours 18 Co at 2.88–3.17 Å, 2 Ho at 3.41 Å
Ho ×1 at 0.0000 0.0000 0.0000; neighbours 6 B at 2.88 Å, 12 Co at 2.89 Å, 2 Ho at 3.41 Å
Co ×6 at 0.5000 0.5000 0.7875; neighbours 2 B at 2.04 Å, 7 Co at 2.43–2.89 Å, 4 Ho at 2.89–3.17 Å
Co ×2 at 0.6667 0.3333 0.5000; neighbours 9 Co at 2.43–2.88 Å, 3 Ho at 2.88 Å
B ×2 at 0.6667 0.3333 0.0000; neighbours 6 Co at 2.04 Å, 3 Ho at 2.88 Å
Volume 73.6 Å³ per formula unit, formation energy -38 kcal/mol